Median bond lengths in relaxed crystals (calculated)

bond: La–F, La–F, La–F
neighbours: 8, 9, 11
average length, median (Å): 2.41, 2.44, 2.51
average length, middle 80% (Å): 2.40–2.53, 2.42–2.45, 2.47–2.54
crystals: 8, 7, 4
example: La6Zr8F47, KLaF4, Sr2LaF7


{"bond": "Ca–Se", "neighbours": "4", "average length, median (Å)": "2.75", "average length, middle 80% (Å)": "2.73–2.80", "crystals": "11", "example": "Ca3ZnSe4"}
{"bond": "Ca–Se", "neighbours": "6", "average length, median (Å)": "2.95", "average length, middle 80% (Å)": "2.92–3.01", "crystals": "8", "example": "Ca3PbSe4"}
{"bond": "Ca–Se", "neighbours": "8", "average length, median (Å)": "3.10", "average length, middle 80% (Å)": "3.07–3.15", "crystals": "8", "example": "CaPr8Se12"}